## Crystal structure (calculated, machine-learned potential, ±0.05 eV per atom)

### LiMg14Cd
Space group P-6m2 (No. 187), 16 atoms in the conventional cell
Cell: a = 6.315 Å, c = 10.255 Å
Li ×1 at 0.6667 0.3333 0.0000; neighbours 12 Mg at 3.15 Å
Mg ×3 at 0.6681 0.8340 0.0000; neighbours 10 Mg at 3.13–3.17 Å, 2 Li at 3.16 Å
Mg ×3 at 0.6641 0.8320 0.5000; neighbours 10 Mg at 3.13–3.18 Å, 2 Cd at 3.16 Å
Mg ×6 at 0.8320 0.1680 0.2514; neighbours 1 Cd at 3.13 Å, 10 Mg at 3.13–3.18 Å, 1 Li at 3.15 Å
Mg ×2 at 0.3333 0.6667 0.2479; neighbours 12 Mg at 3.13–3.16 Å
Cd ×1 at 0.6667 0.3333 0.5000; neighbours 12 Mg at 3.13–3.16 Å
Volume 354.2 Å³ per formula unit, formation energy -0.31 eV per formula unit
Same arrangement of atoms: Mg14CeAl, Mg14TiCu, Mg14CrSi, Mg14YCd